Crystal structures of Nd2Ti2O7 (computed, machine-learned potential, ±1.7 kcal/mol)

A) P2_1, 133.1 Å³ per formula unit, relative energy 0.0 kcal/mol
   Nd: 7 to 12 O at 2.30–3.28 Å
   Ti: 6 O at 1.76–2.25 Å
   O: 1 to 2 Ti at 1.76–2.25 Å, 2 to 4 Nd at 2.30–3.28 Å
B) Fd-3m, 134.2 Å³ per formula unit, relative energy 7.7 kcal/mol
   Nd: 8 O at 2.22–2.54 Å
   Ti: 6 O at 1.97 Å
   O: 0 to 2 Ti at 1.97 Å, 2 to 4 Nd at 2.22–2.54 Å